# Relaxed crystal structures (calculated, ±0.03 eV per atom)

Eu2Ta2O7
Space group Cmc2_1 (No. 36), 44 atoms in the conventional cell
Cell: a = 3.950 Å, b = 27.088 Å, c = 5.661 Å
Eu ×4 at 0.5000 0.7867 0.6822; neighbours 7 O at 2.46–3.22 Å
Eu ×4 at 0.0000 0.5534 0.7050; neighbours 12 O at 2.61–2.91 Å
Ta ×4 at 0.5000 0.6599 0.6939; neighbours 6 O at 1.86–2.16 Å
Ta ×4 at 0.5000 0.5551 0.2013; neighbours 6 O at 1.88–2.08 Å
O ×4 at 0.5000 0.5965 0.4764; neighbours 2 Ta at 1.92–2.11 Å, 2 Eu at 2.63 Å
O ×4 at 0.5000 0.7046 0.4454; neighbours 1 Ta at 1.86 Å, 3 Eu at 2.49–2.60 Å
O ×4 at 0.0000 0.6497 0.7026; neighbours 2 Ta at 2.00 Å, 2 Eu at 2.61–3.22 Å
O ×4 at 0.5000 0.6027 0.9587; neighbours 2 Ta at 1.88–2.16 Å, 2 Eu at 2.78 Å
O ×4 at 0.5000 0.7094 0.9240; neighbours 1 Ta at 1.87 Å, 3 Eu at 2.46–2.50 Å
O ×4 at 0.5000 0.5030 0.9414; neighbours 2 Ta at 2.04–2.08 Å, 4 Eu at 2.75–2.91 Å
O ×4 at 0.5000 0.9528 0.7059; neighbours 2 Ta at 1.99 Å, 3 Eu at 2.72–2.84 Å
Volume 151.5 Å³ per formula unit, formation energy −36.76 eV per formula unit

---

Eu3Ta5O15
Space group P4/mbm (No. 127), 46 atoms in the conventional cell
Cell: a = 12.412 Å, c = 3.930 Å
Eu ×4 at 0.1645 0.6645 0.5000; neighbours 9 O at 2.68–3.16 Å
Eu ×2 at 0.0000 0.0000 0.5000; neighbours 12 O at 2.70–2.76 Å
Ta ×8 at 0.0811 0.2099 0.0000; neighbours 6 O at 1.96–2.01 Å
Ta ×2 at 0.5000 0.0000 0.0000; neighbours 6 O at 1.97 Å
O ×4 at 0.7319 0.2319 0.0000; neighbours 2 Ta at 2.01 Å, 2 Eu at 2.68 Å
O ×8 at 0.3410 0.0086 0.0000; neighbours 2 Ta at 1.97 Å, 2 Eu at 2.76 Å
O ×8 at 0.0844 0.2056 0.5000; neighbours 2 Ta at 1.97 Å, 2 Eu at 2.76–3.16 Å
O ×8 at 0.1361 0.0617 0.0000; neighbours 2 Ta at 1.96–1.99 Å, 2 Eu at 2.70 Å
O ×2 at 0.5000 0.0000 0.5000; neighbours 2 Ta at 1.97 Å, 2 Eu at 2.89 Å
Volume 302.7 Å³ per formula unit, formation energy −74.33 eV per formula unit
Same arrangement of atoms: Sr3Ta5O15

---

Eu3TaO7
Space group C222_1 (No. 20), 44 atoms in the conventional cell
Cell: a = 7.451 Å, b = 10.622 Å, c = 7.566 Å
Eu ×8 at 0.2340 0.2334 0.2494; neighbours 7 O at 2.23–2.53 Å
Eu ×4 at 0.5021 0.0000 0.0000; neighbours 8 O at 2.33–2.65 Å
Ta ×4 at 0.0001 0.0000 0.0000; neighbours 6 O at 1.97–2.00 Å
O ×4 at 0.5000 0.8638 0.2500; neighbours 4 Eu at 2.23–2.38 Å
O ×4 at 0.5000 0.5603 0.2500; neighbours 2 Ta at 2.00 Å, 2 Eu at 2.53 Å
O ×8 at 0.8039 0.8764 0.0291; neighbours 1 Ta at 1.98 Å, 3 Eu at 2.31–2.61 Å
O ×4 at 0.5000 0.1285 0.2500; neighbours 4 Eu at 2.27–2.33 Å
O ×8 at 0.8056 0.8760 0.4697; neighbours 1 Ta at 1.97 Å, 3 Eu at 2.31–2.65 Å
Volume 149.7 Å³ per formula unit, formation energy −37.98 eV per formula unit